# Crystal structures of CaHBO3 (computed, ±0.9 kcal/mol)

A) P2_1, 63.8 Å³ per formula unit, relative energy 0.9 kcal/mol
   Ca: 7 O at 2.32–2.54 Å
   B: 3 O at 1.35–1.42 Å
   H: 1 O at 0.97 Å
   O: 1 H at 0.97 Å, 1 B at 1.42 Å, 1 Ca at 2.53 Å
   O: 1 B at 1.35 Å, 3 Ca at 2.33–2.54 Å
   O: 1 B at 1.36 Å, 3 Ca at 2.32–2.42 Å
B) P2_1/c, 63.2 Å³ per formula unit, relative energy 0.0 kcal/mol
   Ca: 6 O at 2.31–2.40 Å
   B: 3 O at 1.36–1.41 Å
   H: 1 O at 1.00 Å
   O: 1 B at 1.36 Å, 3 Ca at 2.38–2.40 Å
   O: 1 B at 1.36 Å, 2 Ca at 2.31–2.34 Å
   O: 1 H at 1.00 Å, 1 B at 1.41 Å, 1 Ca at 2.37 Å

---

# Crystal structures of CaHPO4 (±1.1 kcal/mol)

1) P1, 76.7 Å³ per formula unit, energy above the lowest 0.0 kcal/mol
   Ca: 7 to 8 O at 2.27–2.82 Å
   P: 4 O at 1.50–1.62 Å
   H: 1 O at 0.99–1.01 Å
   O: 1 P at 1.50–1.62 Å, 1 to 3 Ca at 2.27–2.82 Å, 0 to 1 H at 0.99–1.01 Å
2) P2_1/c, 80.3 Å³ per formula unit, energy above the lowest 3.5 kcal/mol
   Ca: 7 O at 2.30–2.77 Å
   P: 4 O at 1.50–1.65 Å
   H: 1 O at 0.98 Å
   O: 0 to 2 P at 1.50–1.65 Å, 1 to 3 Ca at 2.30–2.77 Å, 0 to 2 H at 0.98 Å

---

# Crystal structures of CaHfO3 (±3 kJ/mol)

A) Pnma, 63.2 Å³ per formula unit, relative energy 0.0 kJ/mol
   Ca: 8 O at 2.33–2.83 Å
   Hf: 6 O at 2.08 Å
   O: 2 Hf at 2.08 Å, 2 Ca at 2.33–2.44 Å
   O: 2 Hf at 2.08 Å, 3 Ca at 2.35–2.83 Å

B) Pm-3m, 67.7 Å³ per formula unit, relative energy 86.3 kJ/mol
   Ca: 12 O at 2.88 Å
   Hf: 6 O at 2.04 Å
   O: 2 Hf at 2.04 Å, 4 Ca at 2.88 Å

---

# Crystal structures of CaHg3 (±0.6 kcal/mol)

A) Cmcm, 93.5 Å³ per formula unit, relative energy 0.0 kcal/mol
   Ca: 12 Hg at 3.17–3.32 Å
   Hg: 6 Hg at 3.10–3.23 Å, 4 Ca at 3.17–3.32 Å
   Hg: 6 Hg at 3.11–3.18 Å, 4 Ca at 3.17–3.27 Å

B) P6_3/mmc, 93.7 Å³ per formula unit, relative energy 0.0 kcal/mol
   Ca: 12 Hg at 3.17–3.29 Å
   Hg: 6 Hg at 3.11–3.20 Å, 4 Ca at 3.17–3.29 Å